## Relaxed crystal structures (calculated, from a machine-learned potential, ±1.2 kcal/mol per atom)

Li2CuSn2
Space group I4_1/amd (No. 141), 20 atoms in the conventional cell, origin choice 2
Cell: a = 4.383 Å, c = 19.218 Å
Li ×8 at 0.5000 0.7500 0.2009; neighbours 2 Cu at 2.63 Å, 7 Sn at 2.89–3.10 Å, 2 Li at 2.89 Å
Cu ×4 at 0.0000 0.7500 0.1250; neighbours 4 Sn at 2.62 Å, 4 Li at 2.63 Å
Sn ×8 at 0.0000 0.2500 0.1993; neighbours 2 Cu at 2.62 Å, 7 Li at 2.89–3.10 Å, 2 Sn at 2.93 Å
Volume 92.3 Å³ per formula unit, formation energy -39 kcal/mol

---

Cs2CuBiCl6
Space group Fm-3m (No. 225), 40 atoms in the conventional cell
Cell: a = 10.401 Å
Cs ×8 at 0.7500 0.2500 0.2500; neighbours 12 Cl at 3.68 Å
Cu ×4 at 0.5000 0.0000 0.0000; neighbours 6 Cl at 2.51 Å
Bi ×4 at 0.5000 0.0000 0.5000; neighbours 6 Cl at 2.69 Å
Cl ×24 at 0.2591 0.0000 0.0000; neighbours 1 Cu at 2.51 Å, 1 Bi at 2.69 Å, 4 Cs at 3.68 Å
Volume 281.3 Å³ per formula unit, formation energy -355 kcal/mol

---

YbLuPd2
Space group Fm-3m (No. 225), 16 atoms in the conventional cell
Cell: a = 6.836 Å
Yb ×4 at 0.0000 0.5000 0.5000; neighbours 8 Pd at 2.96 Å, 6 Lu at 3.42 Å
Lu ×4 at 0.0000 0.5000 0.0000; neighbours 8 Pd at 2.96 Å, 6 Yb at 3.42 Å
Pd ×8 at 0.2500 0.7500 0.7500; neighbours 4 Lu at 2.96 Å, 4 Yb at 2.96 Å, 6 Pd at 3.42 Å
Volume 79.9 Å³ per formula unit, formation energy -77 kcal/mol